# Lowest-energy products of mixtures of solids, 0 K (computed)

Cr2O3 + ReO2: no products of lower energy found
3 PbSe2 + 4 Ga → Pb + 4 GaSe + 2 PbSe   -464 ± 50 kJ/mol
Au2O3 + Er2O3: no products of lower energy found
TlBr3 + HBr: no products of lower energy found
In2O3 + UO3: no products of lower energy found
Cr2Te3 + PuTe2: no products of lower energy found
FeS + Sm2S3: no products of lower energy found
3 TaCl5 + 5 Sm → Ta + 5 SmCl2 + Ta2Cl5   -2397 ± 40 kJ/mol
SmF3 + PdF2: no products of lower energy found
H2Se + Rh2Se3 → H2 + 2 RhSe2   -49 ± 40 kJ/mol

---

# GCr2O4 (Pmmn), G = Mg, Ca and Sr (±3 kJ/mol per atom)

| compound | a (Å) | b (Å) | c (Å) | volume per formula unit (Å³) | G–O distance (Å) | energy of formation (kJ/mol) |
| --- | --- | --- | --- | --- | --- | --- |
| MgCr2O4 | 5.720 | 10.129 | 4.972 | 72.0 | 2.04 | -1690 |
| CaCr2O4 | 5.824 | 11.003 | 5.056 | 81.0 | 2.28 | -1812 |
| SrCr2O4 | 5.876 | 11.579 | 5.101 | 86.8 | 2.40 | -1792 |

---

# Bond lengths by coordination number

Cr–O: neighbours 4; average length, median 1.70 Å; average length, middle 80% 1.65–2.03 Å; crystals 748; example MgPr2Cr2O8. Mo–O: neighbours 4; average length, median 1.77 Å; average length, middle 80% 1.76–1.79 Å; crystals 699; example KFeMo2O8. W–O: neighbours 4; average length, median 1.78 Å; average length, middle 80% 1.77–1.88 Å; crystals 215; example TmWClO4.

---

# CrO2 polymorphs (±7 meV/atom)

a) Pnma, 30.6 Å³ per formula unit, relative energy 80 meV/atom; a = 9.179 Å, b = 2.922 Å, c = 4.558 Å
   Cr: 6 O at 1.85–1.93 Å
   O: 3 Cr at 1.85–1.93 Å

b) P4_2/mnm, 28.1 Å³ per formula unit, relative energy 0 meV/atom; a = 4.394 Å, c = 2.909 Å
   Cr: 6 O at 1.88–1.91 Å
   O: 3 Cr at 1.88–1.91 Å

c) P1, 32.6 Å³ per formula unit, relative energy 174 meV/atom; a = 5.626 Å, b = 5.632 Å, c = 18.790 Å, α = 91.1 °, β = 98.2 °, γ = 117.1 °
   Cr: 4 to 6 O at 1.62–2.11 Å
   O: 2 to 4 Cr at 1.62–2.11 Å

d) Pa-3, 26.0 Å³ per formula unit, relative energy 160 meV/atom; a = 4.704 Å
   Cr: 6 O at 1.93 Å
   O: 3 Cr at 1.93 Å

e) C2/m, 31.5 Å³ per formula unit, relative energy 219 meV/atom; a = 5.080 Å, b = 2.810 Å, c = 9.037 Å, β = 102.1 °
   Cr: 6 O at 1.89–1.95 Å
   O: 3 Cr at 1.89–1.95 Å

f) Fm-3m, 25.3 Å³ per formula unit, relative energy 226 meV/atom; a = 4.662 Å
   Cr: 8 O at 2.02 Å
   O: 4 Cr at 2.02 Å

---

# Bond lengths by coordination number

- Cr(V)–O: neighbours 4, average length, median 1.70 Å, average length, middle 80% 1.64–1.72 Å, crystals 55, example Ba3Cr2O8
- Cr(V)–O: neighbours 6, average length, median 1.88 Å, average length, middle 80% 1.84–1.98 Å, crystals 26, example CsCr3O8

---

# Average voltages against Li, lowest structures at 0 K

composition without Li,step,Li per unit of it,voltage against Li metal (V),± (V)
Cr3TiP6O24,Li6Cr3TiP6O24 to Li7Cr3TiP6O24,6 to 7,0.93,0.3
Cr3VO8,Li2Cr3VO8 to Li4Cr3VO8,2 to 4,2.91,0.13
Cr4P3O12,Cr4P3O12 to LiCr4P3O12,0 to 1,2.74,0.18
Cr4P7O24,Cr4P7O24 to LiCr4P7O24,0 to 1,4.87,0.3

---

# Bond lengths by coordination number

bond      neighbours  average length, median (Å)  average length, middle 80% (Å)  crystals  example
Cr(VI)–O  4           1.67                        1.65–1.70                       98        Li2CrO4
Cr(VI)–O  6           1.83                        1.82–1.90                       6         Cr2Si3O12

---

# Lowest-energy products of mixtures of solids, 0 K

Cr2O3 + PuO2: no products of lower energy found

CdI2 + ZnI2: no products of lower energy found

InBr3 + AcBr3: no products of lower energy found

As2S3 + 2 La = 2 As + La2S3
Formation energies (kJ/mol): As2S3 -88; La 0; As 0; La2S3 -1201.
ΔE = 2×(0) + 1×(-1201) − 1×(-88) − 2×(0) = -1113 ± 20 kJ/mol

3 CdSe + K2Se = K2Cd3Se4
Formation energies (kJ/mol): CdSe -145.3; K2Se -370.7; K2Cd3Se4 -867.8.
ΔE = 1×(-867.8) − 3×(-145.3) − 1×(-370.7) ≈ -61 ± 30 kJ/mol

BeI2 + Hg2I2: no products of lower energy found